# Crystal structures (computed, ±0.03 eV per atom)

### BaMg2Cu8V6O26
Space group Pm (No. 6), 43 atoms in the conventional cell
Cell: a = 8.301 Å, b = 5.980 Å, c = 10.690 Å, β = 98.19 °
Ba ×1 at 0.4891 0.0000 0.0903
Mg ×1 at 0.1904 0.0000 0.8494
Mg ×1 at 0.8066 0.5000 0.1349
V ×1 at 0.5286 0.0000 0.7141
V ×1 at 0.4706 0.5000 0.2890
V ×1 at 0.8744 0.0000 0.0037
V ×1 at 0.1375 0.5000 0.9970
V ×1 at 0.8185 0.0000 0.3748
V ×1 at 0.1811 0.5000 0.6257
Cu ×2 at 0.1053 0.7507 0.2691
Cu ×2 at 0.8932 0.2511 0.7309
Cu ×1 at 0.3908 0.0000 0.3973
Cu ×1 at 0.6072 0.5000 0.6139
Cu ×1 at 0.1431 0.0000 0.5592
Cu ×1 at 0.8534 0.5000 0.4421
O ×1 at 0.1563 0.0000 0.3812
O ×1 at 0.8412 0.5000 0.6198
O ×1 at 0.6164 0.0000 0.3707
O ×1 at 0.3781 0.5000 0.6186
O ×1 at 0.3822 0.0000 0.5783
O ×1 at 0.6125 0.5000 0.4245
O ×1 at 0.9057 0.0000 0.5287
O ×1 at 0.0894 0.5000 0.4713
O ×1 at 0.0373 0.0000 0.1146
O ×1 at 0.9725 0.5000 0.8891
O ×1 at 0.9434 0.0000 0.8441
O ×1 at 0.0578 0.5000 0.1551
O ×2 at 0.6559 0.7739 0.7211
O ×2 at 0.3472 0.2648 0.2734
O ×2 at 0.7584 0.7771 0.0279
O ×2 at 0.2427 0.2626 0.9780
O ×1 at 0.4293 0.0000 0.8390
O ×1 at 0.5727 0.5000 0.1664
O ×2 at 0.1292 0.7519 0.6995
O ×2 at 0.8687 0.2500 0.3001
Volume 525.2 Å³ per formula unit, formation energy -83.87 eV per formula unit

### Li2NiSiO4
Space group Pca2_1 (No. 29), 64 atoms in the conventional cell
Cell: a = 10.021 Å, b = 4.957 Å, c = 13.153 Å
Li ×4 at 0.9743 0.5723 0.4442
Li ×4 at 0.0012 0.0420 0.0703
Li ×4 at 0.2039 0.4427 0.8003
Li ×4 at 0.2097 0.9059 0.7114
Si ×4 at 0.0299 0.5478 0.1880
Si ×4 at 0.2378 0.9572 0.9329
Ni ×4 at 0.0190 0.0703 0.3245
Ni ×4 at 0.2161 0.4730 0.5550
O ×4 at 0.0212 0.7648 0.6946
O ×4 at 0.0217 0.3033 0.7915
O ×4 at 0.1289 0.7370 0.8952
O ×4 at 0.0394 0.3284 0.5860
O ×4 at 0.1925 0.5823 0.1806
O ×4 at 0.2099 0.1098 0.3301
O ×4 at 0.1381 0.7980 0.4864
O ×4 at 0.1678 0.1770 0.0085
Volume 81.7 Å³ per formula unit, formation energy -18.88 eV per formula unit

### Rb8BiO3
Space group Pm-3m (No. 221), 12 atoms in the conventional cell
Cell: a = 7.277 Å
Rb ×8 at 0.2718 0.2718 0.2718
Bi ×1 at 0.0000 0.0000 0.0000
O ×3 at 0.0000 0.5000 0.5000
Volume 385.4 Å³ per formula unit, formation energy -9.09 eV per formula unit

* * *

# Crystal structures (±0.7 kcal/mol per atom)

### Na8In2Sn2Si5SO24
Space group P1 (No. 1), 126 atoms in the conventional cell
Cell: a = 8.996 Å, b = 9.000 Å, c = 21.970 Å, α = 89.40 °, β = 89.61 °, γ = 60.12 °
Na: neighbours 6 to 9 O at 2.26–3.05 Å
In: neighbours 6 O at 2.03–2.56 Å
Si: neighbours 4 O at 1.59–1.66 Å
Sn: neighbours 6 O at 1.97–2.44 Å
S: neighbours 4 O at 1.45–1.49 Å
O: neighbours 0 to 1 Si at 1.59–1.66 Å, 0 to 1 In at 2.03–2.56 Å, 0 to 4 Na at 2.26–3.05 Å, 0 to 1 Sn at 1.97–2.44 Å, 0 to 1 S at 1.45–1.49 Å
Volume 514.0 Å³ per formula unit, formation energy -2355 kcal/mol

---

### LiSr2CdWO6
Space group P1 (No. 1), 11 atoms in the conventional cell
Cell: a = 5.657 Å, b = 5.716 Å, c = 5.947 Å, α = 117.20 °, β = 115.85 °, γ = 90.63 °
Sr ×1 at 0.8125 0.2826 0.5985; neighbours 7 O at 2.37–3.06 Å
Sr ×1 at 0.1905 0.7345 0.4111; neighbours 9 O at 2.44–3.38 Å
Li ×1 at 0.4382 0.9452 0.0171; neighbours 4 O at 1.83–2.41 Å
Cd ×1 at 0.5106 0.4954 0.0586; neighbours 5 O at 2.12–2.45 Å
W ×1 at 0.9805 0.9924 0.9919; neighbours 6 O at 1.88–2.08 Å
O ×1 at 0.7733 0.8785 0.1434; neighbours 1 Li at 1.83 Å, 1 W at 2.01 Å, 1 Cd at 2.35 Å, 2 Sr at 2.54–2.60 Å
O ×1 at 0.1778 0.6817 0.9498; neighbours 1 Li at 1.87 Å, 1 W at 2.08 Å, 1 Cd at 2.17 Å, 3 Sr at 2.37–3.38 Å
O ×1 at 0.8279 0.3074 0.0370; neighbours 1 W at 1.96 Å, 1 Cd at 2.12 Å, 2 Sr at 2.46–2.51 Å
O ×1 at 0.2017 0.1072 0.8403; neighbours 1 Li at 1.86 Å, 1 W at 2.08 Å, 1 Cd at 2.23 Å, 2 Sr at 2.44–2.55 Å
O ×1 at 0.2895 0.1920 0.3634; neighbours 1 W at 1.88 Å, 1 Li at 2.41 Å, 3 Sr at 2.58–3.06 Å
O ×1 at 0.7064 0.7502 0.5889; neighbours 1 W at 1.93 Å, 1 Cd at 2.45 Å, 4 Sr at 2.62–3.33 Å
Volume 148.5 Å³ per formula unit, formation energy -596 kcal/mol